Relaxed crystal structures (computed, machine-learned potential, ±5 kJ/mol per atom)

### LiDy2Os
Space group Fm-3m (No. 225), 16 atoms in the conventional cell
Cell: a = 6.873 Å
Li ×4 at 0.5000 0.5000 0.5000
Dy ×8 at 0.7500 0.7500 0.7500
Os ×4 at 0.0000 0.0000 0.0000
Volume 81.2 Å³ per formula unit, formation energy -68 kJ/mol

---

### CsCrV2O7
Space group P2/c (No. 13), 22 atoms in the conventional cell
Cell: a = 8.576 Å, b = 4.902 Å, c = 6.890 Å, β = 100.35 °
Cs ×2 at 0.0000 0.6167 0.2500
V ×4 at 0.6593 0.9932 0.3785
Cr ×2 at 0.5000 0.5000 0.5000
O ×4 at 0.8316 0.1219 0.3745
O ×4 at 0.6024 0.8402 0.1127
O ×4 at 0.2998 0.3222 0.5209
O ×2 at 0.5000 0.2906 0.2500
Volume 142.5 Å³ per formula unit, formation energy -2584 kJ/mol

---

### MgCo2Nb4O12
Space group P1 (No. 1), 19 atoms in the conventional cell
Cell: a = 5.647 Å, b = 5.804 Å, c = 7.479 Å, α = 69.78 °, β = 71.84 °, γ = 75.15 °
Mg ×1 at 0.0282 0.5037 0.9928
Nb ×1 at 0.9724 0.0072 0.0327
Nb ×1 at 0.6382 0.6333 0.3502
Nb ×1 at 0.3410 0.3355 0.6290
Nb ×1 at 0.6214 0.7024 0.8130
Co ×1 at 0.3686 0.3128 0.1873
Co ×1 at 0.9989 0.9953 0.5069
O ×1 at 0.2484 0.2097 0.4745
O ×1 at 0.0437 0.6570 0.1790
O ×1 at 0.6340 0.0152 0.1660
O ×1 at 0.8969 0.8444 0.8278
O ×1 at 0.4061 0.4591 0.8714
O ×1 at 0.7155 0.2882 0.5212
O ×1 at 0.2811 0.7023 0.4937
O ×1 at 0.6223 0.5492 0.1221
O ×1 at 0.0801 0.1443 0.1803
O ×1 at 0.9576 0.3447 0.8284
O ×1 at 0.3568 0.9661 0.8463
O ×1 at 0.7349 0.7653 0.5416
Volume 215.5 Å³ per formula unit, formation energy -4478 kJ/mol

---

### Li2PmIn
Space group Fm-3m (No. 225), 16 atoms in the conventional cell
Cell: a = 6.892 Å
Li ×8 at 0.2500 0.7500 0.7500
Pm ×4 at 0.0000 0.0000 0.0000
In ×4 at 0.0000 0.5000 0.0000
Volume 81.9 Å³ per formula unit, formation energy -139 kJ/mol

---

### Li3Fe2P4O14
Space group P1 (No. 1), 92 atoms in the conventional cell
Cell: a = 9.650 Å, b = 9.680 Å, c = 10.934 Å, α = 90.07 °, β = 101.79 °, γ = 90.18 °
Li: neighbours 4 to 5 O at 1.79–2.49 Å
Fe: neighbours 5 to 6 O at 1.87–2.22 Å
P: neighbours 4 O at 1.47–1.61 Å
O: neighbours 1 to 2 P at 1.47–1.61 Å, 0 to 2 Li at 1.79–2.49 Å, 0 to 2 Fe at 1.87–2.22 Å
Volume 250.0 Å³ per formula unit, formation energy -5366 kJ/mol

---

### Pd4S
Space group P-42_1c (No. 114), 10 atoms in the conventional cell
Cell: a = 5.097 Å, c = 5.546 Å
Pd ×8 at 0.2675 0.8533 0.3429
S ×2 at 0.0000 0.0000 0.0000
Volume 72.0 Å³ per formula unit, formation energy -103 kJ/mol

---

### ScZrCu2
Space group Pmm2 (No. 25), 4 atoms in the conventional cell
Cell: a = 3.187 Å, b = 4.578 Å, c = 4.691 Å
Zr ×1 at 0.5000 0.0000 0.6105
Sc ×1 at 0.5000 0.5000 0.1375
Cu ×1 at 0.0000 0.5000 0.6660
Cu ×1 at 0.0000 0.0000 0.0860
Volume 68.4 Å³ per formula unit, formation energy -57 kJ/mol

---

### Ba4Cu3SeO12
Space group Im-3m (No. 229), 40 atoms in the conventional cell
Cell: a = 7.920 Å
Ba ×8 at 0.7500 0.2500 0.7500
Cu ×6 at 0.0000 0.5000 0.0000
Se ×2 at 0.5000 0.5000 0.5000
O ×12 at 0.0000 0.5000 0.7500
O ×12 at 0.0000 0.7707 0.0000
Volume 248.4 Å³ per formula unit, formation energy -3095 kJ/mol